LiCaSb polymorphs (calculated, ±1.9 kJ/mol)

A) F-43m, 72.8 Å³ per formula unit, energy above the lowest 52.1 kJ/mol; a = 6.630 Å
   Li (0.750, 0.250, 0.750): 4 Sb at 2.87 Å, 4 Ca at 2.87 Å
   Ca (0.500, 0.500, 0.000): 4 Li at 2.87 Å, 6 Sb at 3.31 Å
   Sb (0.000, 0.500, 0.000): 4 Li at 2.87 Å, 6 Ca at 3.31 Å
B) Pnma, 72.2 Å³ per formula unit, energy above the lowest 0.0 kJ/mol; a = 7.609 Å, b = 4.607 Å, c = 8.240 Å
   Li (0.347, 0.750, 0.427): 4 Sb at 2.77–2.92 Å, 6 Ca at 3.20–3.62 Å
   Ca (0.991, 0.750, 0.703): 6 Sb at 3.18–3.74 Å, 6 Li at 3.20–3.62 Å, 4 Ca at 3.88–4.06 Å
   Sb (0.231, 0.750, 0.099): 4 Li at 2.77–2.92 Å, 6 Ca at 3.18–3.74 Å